Lowest-energy products of mixtures of solids, 0 K (calculated)

FeF3 + ScF3: no products of lower energy found

P2O5 + Er2O3 ⟶ 2 ErPO4
Formation energies (eV): P2O5 −15.773; Er2O3 −19.686; ErPO4 −20.494.
ΔE = 2×(−20.494) − 1×(−15.773) − 1×(−19.686) ≈ −5.53 ± 0.2 eV

VF5 + SnF2 ⟶ SnF4 + VF3
Formation energies (eV): VF5 −15.63; SnF2 −7.07; SnF4 −12.91; VF3 −12.67.
ΔE = 1×(−12.91) + 1×(−12.67) − 1×(−15.63) − 1×(−7.07) = −2.88 ± 0.07 eV

3 TcBr4 + Ru ⟶ RuBr3 + 3 TcBr3
Formation energies (eV): TcBr4 −2.166; Ru 0.000; RuBr3 −1.433; TcBr3 −1.729.
ΔE = 1×(−1.433) + 3×(−1.729) − 3×(−2.166) − 1×(0.000) ≈ −0.12 ± 0.3 eV

Yb2S3 + Er ⟶ ErS + 2 YbS
Formation energies (eV): Yb2S3 −10.224; Er 0.000; ErS −4.516; YbS −4.768.
ΔE = 1×(−4.516) + 2×(−4.768) − 1×(−10.224) − 1×(0.000) ≈ −3.83 ± 0.2 eV

GaF3 + BeF2: no products of lower energy found

UO3 + As2O5: no products of lower energy found

MgO + Re: no products of lower energy found

BiBr3 + Ho ⟶ Bi + HoBr3   −525 ± 10 kJ/mol
ThF4 + Hg: no products of lower energy found
LaN + Sm ⟶ La + SmN   −47 ± 20 kJ/mol

Li2Se + As2Se3 -> 2 LiAsSe2   -0.11 ± 0.2 eV
2 Tl2Te3 + 3 In -> Tl + 3 TlInTe2   -3.41 ± 0.5 eV

4 HBr + Sn → 2 H2 + SnBr4   -1.53 ± 0.5 eV
Gd2Se3 + Nd2Se3: no products of lower energy found
BeTe + Li2Te: no products of lower energy found
PaBr5 + Rh: no products of lower energy found
YCl3 + 3 Rb → Y + 3 RbCl   -3.01 ± 0.14 eV
Ce2O3 + Rb: no products of lower energy found
PuF4 + Hg: no products of lower energy found
Sm2O3 + Sn: no products of lower energy found
PuTe2 + PdTe: no products of lower energy found
ScF3 + Ag: no products of lower energy found